# Crystal structures (computed, ±5 kJ/mol per atom)

KCuCl3
Space group Pm-3m (No. 221), 5 atoms in the conventional cell
Cell: a = 4.773 Å
K ×1 at 0.0000 0.0000 0.0000; neighbours 12 Cl at 3.38 Å
Cu ×1 at 0.5000 0.5000 0.5000; neighbours 6 Cl at 2.39 Å
Cl ×3 at 0.0000 0.5000 0.5000; neighbours 2 Cu at 2.39 Å, 4 K at 3.38 Å
Volume 108.7 Å³ per formula unit, formation energy -640 kJ/mol

---

PmTm3
Space group I4/mmm (No. 139), 8 atoms in the conventional cell
Cell: a = 4.957 Å, c = 9.870 Å
Pm ×2 at 0.0000 0.0000 0.0000; neighbours 12 Tm at 3.50 Å, 4 Pm at 4.96 Å
Tm ×4 at 0.5000 0.0000 0.7500; neighbours 4 Pm at 3.50 Å, 8 Tm at 3.50 Å
Tm ×2 at 0.0000 0.0000 0.5000; neighbours 8 Tm at 3.50 Å, 4 Pm at 3.50 Å
Volume 121.2 Å³ per formula unit, formation energy 12 kJ/mol

---

LiMoAsO6
Space group Pna2_1 (No. 33), 36 atoms in the conventional cell
Cell: a = 9.337 Å, b = 4.883 Å, c = 8.859 Å
Li ×4 at 0.6192 0.6022 0.8500; neighbours 6 O at 1.99–2.22 Å
Mo ×4 at 0.3394 0.3896 0.9988; neighbours 6 O at 1.69–2.19 Å
As ×4 at 0.4484 0.0993 0.6791; neighbours 4 O at 1.67–1.71 Å
O ×4 at 0.0125 0.7602 0.3444; neighbours 1 As at 1.70 Å, 1 Mo at 2.05 Å, 1 Li at 2.07 Å
O ×4 at 0.7506 0.9207 0.8693; neighbours 1 Mo at 1.69 Å, 1 Li at 1.99 Å
O ×4 at 0.2538 0.5927 0.4966; neighbours 1 Mo at 1.69 Å, 1 Li at 2.00 Å
O ×4 at 0.7664 0.4426 0.6742; neighbours 1 As at 1.71 Å, 1 Mo at 2.02 Å, 1 Li at 2.22 Å
O ×4 at 0.0036 0.2076 0.5344; neighbours 1 As at 1.67 Å, 1 Li at 2.06 Å, 1 Mo at 2.16 Å
O ×4 at 0.9774 0.2880 0.1729; neighbours 1 As at 1.67 Å, 1 Li at 2.02 Å, 1 Mo at 2.19 Å
Volume 101.0 Å³ per formula unit, formation energy -1644 kJ/mol